## Crystal structures (calculated, ±0.05 eV per atom)

### ZnEuBiWO6
Space group P1 (No. 1), 10 atoms in the conventional cell
Cell: a = 5.606 Å, b = 5.636 Å, c = 5.674 Å, α = 90.90 °, β = 119.21 °, γ = 119.07 °
Eu ×1 at 0.4904 0.7249 0.2603; neighbours 12 O at 2.57–3.21 Å
Zn ×1 at 0.9953 0.9794 0.0200; neighbours 5 O at 1.97–2.12 Å
Bi ×1 at 0.4664 0.1600 0.7938; neighbours 6 O at 2.24–2.66 Å
W ×1 at 0.9957 0.4909 0.4956; neighbours 6 O at 1.82–2.03 Å
O ×1 at 0.0031 0.7882 0.3084; neighbours 1 Zn at 1.97 Å, 1 W at 1.99 Å, 1 Bi at 2.50 Å, 2 Eu at 2.59–3.05 Å
O ×1 at 0.0054 0.2454 0.6986; neighbours 1 W at 1.82 Å, 1 Bi at 2.66 Å, 2 Eu at 2.77–3.00 Å
O ×1 at 0.9660 0.2882 0.1863; neighbours 1 W at 1.97 Å, 1 Zn at 2.08 Å, 1 Bi at 2.29 Å, 2 Eu at 2.57–3.21 Å
O ×1 at 0.0722 0.7698 0.7972; neighbours 1 W at 2.03 Å, 1 Zn at 2.04 Å, 1 Bi at 2.24 Å, 2 Eu at 2.66–3.08 Å
O ×1 at 0.4940 0.7788 0.7182; neighbours 1 W at 2.03 Å, 1 Zn at 2.06 Å, 1 Bi at 2.28 Å, 2 Eu at 2.60–3.10 Å
O ×1 at 0.5117 0.2745 0.2217; neighbours 1 W at 1.97 Å, 1 Zn at 2.12 Å, 1 Bi at 2.36 Å, 2 Eu at 2.61–3.06 Å
Volume 129.0 Å³ per formula unit, formation energy -20.86 eV per formula unit

---

### EuPd2Bi2
Space group P4/nmm (No. 129), 10 atoms in the conventional cell, origin choice 2
Cell: a = 4.759 Å, c = 10.695 Å
Eu ×2 at 0.7500 0.7500 0.2364; neighbours 9 Pd at 3.47–4.20 Å, 9 Bi at 3.57–3.86 Å, 4 Eu at 4.76 Å
Bi ×2 at 0.7500 0.2500 0.5000; neighbours 4 Pd at 2.75 Å, 4 Bi at 3.37 Å, 4 Eu at 3.69 Å
Bi ×2 at 0.7500 0.7500 0.8756; neighbours 5 Pd at 2.64–2.73 Å, 5 Eu at 3.57–3.86 Å
Pd ×2 at 0.7500 0.2500 0.0000; neighbours 4 Bi at 2.73 Å, 4 Pd at 3.37 Å, 4 Eu at 3.47 Å
Pd ×2 at 0.7500 0.7500 0.6288; neighbours 5 Bi at 2.64–2.75 Å, 5 Eu at 3.66–4.20 Å
Volume 121.1 Å³ per formula unit, formation energy -3.38 eV per formula unit
Same arrangement of atoms: LaPd2Sb2, SmNi2Sn2, CePd2Sb2, EuPd2Sb2

---

### Eu2BiS4
Space group Pnma (No. 62), 28 atoms in the conventional cell
Cell: a = 11.476 Å, b = 4.055 Å, c = 14.353 Å
Eu ×4 at 0.7721 0.7500 0.6529; neighbours 8 S at 3.00–3.37 Å
Eu ×4 at 0.6125 0.7500 0.9046; neighbours 7 S at 2.76–2.95 Å
Bi ×4 at 0.5644 0.7500 0.3911; neighbours 6 S at 2.61–3.12 Å
S ×4 at 0.5142 0.7500 0.7148; neighbours 2 Bi at 2.69 Å, 3 Eu at 2.95–3.37 Å
S ×4 at 0.7641 0.7500 0.3045; neighbours 1 Bi at 2.61 Å, 4 Eu at 2.86–3.00 Å
S ×4 at 0.5506 0.7500 0.0913; neighbours 5 Eu at 2.76–3.01 Å
S ×4 at 0.8215 0.7500 0.0117; neighbours 3 Eu at 2.85–3.06 Å, 3 Bi at 2.97–3.12 Å
Volume 167.0 Å³ per formula unit, formation energy -10.98 eV per formula unit

---

### BiF4
Space group I4/mmm (No. 139), 20 atoms in the conventional cell
Cell: a = 5.306 Å, c = 10.604 Å
Bi ×2 at 0.0000 0.0000 0.0000; neighbours 8 F at 2.09 Å
Bi ×2 at 0.0000 0.0000 0.5000; neighbours 8 F at 2.35 Å
F ×16 at 0.2700 0.2700 0.6118; neighbours 2 Bi at 2.09–2.35 Å
Volume 74.6 Å³ per formula unit, formation energy -9.22 eV per formula unit